Relaxed crystal structures (calculated, ±0.05 eV/atom)

### Rb2H3PSeO8
Space group Pc (No. 7), 30 atoms in the conventional cell
Cell: a = 7.395 Å, b = 7.652 Å, c = 9.594 Å, β = 128.14 °
Rb ×2 at 0.3780 0.0648 0.4512
Rb ×2 at 0.5946 0.4404 0.8847
P ×2 at 0.1400 0.5515 0.4220
H ×2 at 0.0215 0.7373 0.2039
H ×2 at 0.8849 0.3400 0.2813
H ×2 at 0.1082 0.7669 0.5580
Se ×2 at 0.8448 0.9413 0.9190
O ×2 at 0.6399 0.0841 0.8338
O ×2 at 0.3299 0.4243 0.5023
O ×2 at 0.1639 0.7052 0.3273
O ×2 at 0.8067 0.7839 0.0156
O ×2 at 0.1356 0.6367 0.5685
O ×2 at 0.8963 0.4731 0.2798
O ×2 at 0.0974 0.9688 0.5649
O ×2 at 0.8415 0.1462 0.2605
Volume 213.5 Å³ per formula unit, formation energy -1.709 eV/atom

### RbSrH6P3O12
Space group Pnma (No. 62), 92 atoms in the conventional cell
Cell: a = 9.095 Å, b = 8.094 Å, c = 15.158 Å
Rb ×4 at 0.8994 0.7500 0.3072
Sr ×4 at 0.0907 0.7500 0.9771
P ×4 at 0.4910 0.7500 0.9368
P ×8 at 0.3263 0.9254 0.8068
H ×8 at 0.3777 0.9907 0.6293
H ×8 at 0.2849 0.9035 0.5562
H ×8 at 0.3611 0.8484 0.3860
O ×4 at 0.3219 0.7500 0.7575
O ×8 at 0.1933 0.9438 0.8630
O ×8 at 0.3591 0.4467 0.7404
O ×8 at 0.4688 0.9031 0.8690
O ×4 at 0.8700 0.7500 0.4976
O ×4 at 0.1461 0.7500 0.5344
O ×8 at 0.3760 0.9648 0.5662
O ×4 at 0.4217 0.7500 0.3927
Volume 279.0 Å³ per formula unit, formation energy -2.123 eV/atom

### RbTlH4P2O8
Space group P2_1 (No. 4), 32 atoms in the conventional cell
Cell: a = 6.450 Å, b = 4.505 Å, c = 14.179 Å, β = 93.46 °
Rb ×2 at 0.2369 0.0307 0.6231
Tl ×2 at 0.7746 0.9954 0.8772
P ×2 at 0.2853 0.5096 0.8753
P ×2 at 0.7499 0.4682 0.6274
H ×2 at 0.2738 0.9659 0.9354
H ×2 at 0.7357 0.0194 0.5655
H ×2 at 0.5241 0.5133 0.7356
H ×2 at 0.0398 0.5312 0.7611
O ×2 at 0.1419 0.6687 0.7965
O ×2 at 0.8904 0.3303 0.7042
O ×2 at 0.4776 0.3934 0.8321
O ×2 at 0.5480 0.5950 0.6706
O ×2 at 0.3495 0.7711 0.9447
O ×2 at 0.6652 0.2182 0.5572
O ×2 at 0.1660 0.2778 0.9261
O ×2 at 0.8433 0.7116 0.5714
Volume 205.6 Å³ per formula unit, formation energy -1.885 eV/atom

### RbVHPO6
Space group Pbca (No. 61), 80 atoms in the conventional cell
Cell: a = 6.796 Å, b = 9.254 Å, c = 17.392 Å
Rb ×8 at 0.2257 0.6943 0.8987
V ×8 at 0.9827 0.9602 0.7592
P ×8 at 0.6952 0.8941 0.9016
H ×8 at 0.7794 0.1039 0.9517
O ×8 at 0.6376 0.7560 0.9399
O ×8 at 0.8873 0.8818 0.8546
O ×8 at 0.7312 0.0059 0.9679
O ×8 at 0.5289 0.9543 0.8508
O ×8 at 0.2176 0.9074 0.7767
O ×8 at 0.9761 0.1311 0.7719
Volume 136.7 Å³ per formula unit, formation energy -2.314 eV/atom